# Crystal structure (calculated, from a machine-learned potential, ±0.05 eV per atom)

### HgSnPb2
Space group Imm2 (No. 44), 8 atoms in the conventional cell
Cell: a = 3.382 Å, b = 11.093 Å, c = 5.803 Å
Sn ×2; neighbours 2 Hg at 3.32 Å, 6 Pb at 3.36–3.41 Å, 2 Sn at 3.38 Å
Hg ×2; neighbours 2 Sn at 3.32 Å, 6 Pb at 3.36–3.42 Å
Pb ×4; neighbours 3 Sn at 3.36–3.41 Å, 6 Pb at 3.36–3.38 Å, 3 Hg at 3.36–3.42 Å
Volume 108.8 Å³ per formula unit, formation energy 0.25 eV per formula unit